# Crystal structure (calculated, machine-learned potential, ±0.03 eV per atom)

CaLaFeMoO6
Space group Pc (No. 7), 20 atoms in the conventional cell
Cell: a = 5.483 Å, b = 5.593 Å, c = 9.522 Å, β = 125.11 °
Ca ×2 at 0.7620 0.3011 0.2507; neighbours 8 O at 2.35–2.73 Å
La ×2 at 0.2409 0.7924 0.2494; neighbours 12 O at 2.39–3.36 Å
Fe ×2 at 0.0004 0.2504 0.0009; neighbours 6 O at 2.02–2.04 Å
Mo ×2 at 0.4987 0.2509 0.4990; neighbours 6 O at 1.99–2.00 Å
O ×2 at 0.3400 0.7687 0.7517; neighbours 1 Mo at 1.99 Å, 1 Fe at 2.02 Å, 1 Ca at 2.35 Å, 2 La at 2.51–3.18 Å
O ×2 at 0.1606 0.9527 0.9552; neighbours 1 Mo at 2.00 Å, 1 Fe at 2.04 Å, 1 Ca at 2.38 Å, 2 La at 2.66–2.73 Å
O ×2 at 0.7459 0.9583 0.5456; neighbours 1 Mo at 2.00 Å, 1 Fe at 2.04 Å, 1 Ca at 2.39 Å, 2 La at 2.65–2.74 Å
O ×2 at 0.6706 0.2739 0.7484; neighbours 1 Mo at 1.99 Å, 1 Fe at 2.02 Å, 2 La at 2.39–3.14 Å, 1 Ca at 2.43 Å
O ×2 at 0.8300 0.4594 0.5413; neighbours 1 Mo at 1.99 Å, 1 Fe at 2.02 Å, 2 La at 2.42–3.36 Å, 2 Ca at 2.60–2.72 Å
O ×2 at 0.2509 0.4617 0.9577; neighbours 1 Mo at 1.99 Å, 1 Fe at 2.03 Å, 2 La at 2.41–3.36 Å, 2 Ca at 2.60–2.73 Å
Volume 119.4 Å³ per formula unit, formation energy -26.91 eV per formula unit